## Relaxed crystal structures (computed, from a machine-learned potential, ±0.05 eV per atom)

SmCo2Zn
Space group P6_3/mmc (No. 194), 24 atoms in the conventional cell
Cell: a = 5.128 Å, c = 16.653 Å
Sm ×4 at 0.3333 0.6667 0.5446; neighbours 9 Co at 2.91–3.21 Å, 3 Zn at 3.05 Å, 4 Sm at 3.31–3.42 Å
Sm ×2 at 0.3333 0.6667 0.7500; neighbours 6 Zn at 2.96 Å, 12 Co at 3.28 Å, 2 Sm at 3.42 Å
Zn ×2 at 0.0000 0.0000 0.2500; neighbours 6 Co at 2.53 Å, 3 Zn at 2.96 Å, 3 Sm at 2.96 Å
Zn ×2 at 0.3333 0.6667 0.2500; neighbours 6 Co at 2.52 Å, 3 Sm at 2.96 Å, 3 Zn at 2.96 Å
Zn ×2 at 0.0000 0.0000 0.0000; neighbours 6 Co at 2.59 Å, 6 Sm at 3.05 Å
Co ×12 at 0.1679 0.3359 0.1271; neighbours 3 Zn at 2.52–2.59 Å, 4 Co at 2.54–2.58 Å, 5 Sm at 2.91–3.28 Å
Volume 63.2 Å³ per formula unit, formation energy -0.79 eV per formula unit

---

CoSn2
Space group I4/mcm (No. 140), 12 atoms in the conventional cell
Cell: a = 6.310 Å, c = 5.425 Å
Co ×4 at 0.5000 0.5000 0.7500; neighbours 2 Co at 2.71 Å, 8 Sn at 2.72 Å
Sn ×8 at 0.8349 0.6651 0.5000; neighbours 4 Co at 2.72 Å, 11 Sn at 2.95–3.42 Å
Volume 54.0 Å³ per formula unit, formation energy -0.34 eV per formula unit

---

CoSn3
Space group Cmce (No. 64), 32 atoms in the conventional cell
Cell: a = 16.881 Å, b = 6.202 Å, c = 6.220 Å
Co ×8 at 0.4198 0.0000 0.5000; neighbours 8 Sn at 2.69 Å, 1 Co at 2.71 Å
Sn ×8 at 0.5000 0.6627 0.6626; neighbours 4 Co at 2.69 Å, 7 Sn at 2.86–3.29 Å
Sn ×16 at 0.3344 0.3140 0.6860; neighbours 2 Co at 2.69 Å, 7 Sn at 2.96–3.27 Å
Volume 81.4 Å³ per formula unit, formation energy -0.35 eV per formula unit

---

CoSn3
Space group I4_1/acd (No. 142), 64 atoms in the conventional cell, origin choice 2
Cell: a = 6.211 Å, c = 33.766 Å
Co ×16 at 0.0000 0.2500 0.3349; neighbours 8 Sn at 2.69 Å, 1 Co at 2.71 Å
Sn ×16 at 0.1626 0.4126 0.1250; neighbours 4 Co at 2.69 Å, 7 Sn at 2.86–3.29 Å
Sn ×32 at 0.1859 0.0642 0.0422; neighbours 2 Co at 2.69 Å, 7 Sn at 2.96–3.27 Å
Volume 81.4 Å³ per formula unit, formation energy -0.35 eV per formula unit

---

Co3Sn
Space group P4/mmm (No. 123), 4 atoms in the conventional cell
Cell: a = 3.043 Å, c = 5.655 Å
Co ×2 at 0.0000 0.0000 0.7251; neighbours 10 Co at 2.50–3.11 Å, 4 Sn at 2.65 Å
Co ×1 at 0.5000 0.5000 0.5000; neighbours 12 Co at 2.50–3.04 Å, 2 Sn at 2.83 Å
Sn ×1 at 0.5000 0.5000 0.0000; neighbours 10 Co at 2.65–2.83 Å, 4 Sn at 3.04 Å
Volume 52.4 Å³ per formula unit, formation energy 0.50 eV per formula unit

---

Co3Sn
Space group P6_3/mmc (No. 194), 8 atoms in the conventional cell
Cell: a = 5.302 Å, c = 4.235 Å
Co ×6 at 0.3169 0.1584 0.7500; neighbours 8 Co at 2.52–2.78 Å, 4 Sn at 2.65 Å
Sn ×2 at 0.6667 0.3333 0.2500; neighbours 12 Co at 2.65 Å
Volume 51.5 Å³ per formula unit, formation energy 0.15 eV per formula unit

* * *

## Relaxed crystal structures (±1.2 kcal/mol per atom)

### TaCoSn2
Space group F-43m (No. 216), 16 atoms in the conventional cell
Cell: a = 6.667 Å
Ta ×4 at 0.7500 0.7500 0.7500; neighbours 10 Sn at 2.89–3.33 Å, 4 Co at 2.89 Å
Co ×4 at 0.0000 0.5000 0.5000; neighbours 10 Sn at 2.89–3.33 Å, 4 Ta at 2.89 Å
Sn ×4 at 0.0000 0.5000 0.0000; neighbours 4 Ta at 2.89 Å, 4 Sn at 2.89 Å, 6 Co at 3.33 Å
Sn ×4 at 0.2500 0.2500 0.2500; neighbours 4 Sn at 2.89 Å, 4 Co at 2.89 Å, 6 Ta at 3.33 Å
Volume 74.1 Å³ per formula unit, formation energy 49 kcal/mol
Same arrangement of atoms: Li2MgAg, Li2PdAl, MnNi2Sb, BaMg2Hf

### Tb3Co8Sn4
Space group P6_3mc (No. 186), 30 atoms in the conventional cell
Cell: a = 8.864 Å, c = 7.429 Å
Tb ×6 at 0.5276 0.4724 0.7159; neighbours 8 Co at 3.10–3.47 Å, 6 Sn at 3.17–3.25 Å, 4 Tb at 3.70–3.81 Å
Co ×2 at 0.3333 0.6667 0.9102; neighbours 4 Sn at 2.49–2.74 Å, 6 Tb at 3.12–3.31 Å
Co ×6 at 0.9019 0.0981 0.7424; neighbours 7 Co at 2.38–2.61 Å, 3 Sn at 2.63–2.65 Å, 2 Tb at 3.15 Å
Co ×6 at 0.1602 0.8398 0.5484; neighbours 4 Co at 2.46–2.59 Å, 4 Sn at 2.66–2.79 Å, 4 Tb at 3.10–3.47 Å
Co ×2 at 0.0000 0.0000 0.4950; neighbours 9 Co at 2.38–2.49 Å, 3 Sn at 2.68 Å
Sn ×2 at 0.3333 0.6667 0.5409; neighbours 4 Co at 2.66–2.74 Å, 6 Tb at 3.22–3.25 Å
Sn ×6 at 0.1713 0.8287 0.9229; neighbours 8 Co at 2.49–2.79 Å, 4 Tb at 3.17–3.19 Å
Volume 252.8 Å³ per formula unit, formation energy -133 kcal/mol
Same arrangement of atoms: Sr3Cu8Sn4, Ca3Cu8Sn4, Eu3Cu8Sn4, Ho3Co8Sn4

### TbCoSn
Space group Pnma (No. 62), 12 atoms in the conventional cell
Cell: a = 7.282 Å, b = 4.528 Å, c = 7.337 Å
Tb ×4 at 0.4805 0.2500 0.3001; neighbours 6 Co at 2.94–3.64 Å, 6 Sn at 3.11–3.27 Å, 6 Tb at 3.71–4.53 Å
Co ×4 at 0.6539 0.2500 0.9378; neighbours 4 Sn at 2.60–2.65 Å, 6 Tb at 2.94–3.64 Å, 2 Co at 3.31 Å
Sn ×4 at 0.2041 0.7500 0.3941; neighbours 4 Co at 2.60–2.65 Å, 6 Tb at 3.11–3.27 Å
Volume 60.5 Å³ per formula unit, formation energy -42 kcal/mol

### TbCoSn2
Space group Cmcm (No. 63), 16 atoms in the conventional cell
Cell: a = 4.299 Å, b = 18.320 Å, c = 4.380 Å
Tb ×4 at 0.0000 0.8859 0.2500; neighbours 10 Sn at 3.28–3.65 Å, 5 Co at 3.28–3.82 Å, 6 Tb at 4.30–4.72 Å
Co ×4 at 0.5000 0.8224 0.7500; neighbours 5 Sn at 2.40–2.55 Å, 5 Tb at 3.28–3.82 Å
Sn ×4 at 0.5000 0.9534 0.7500; neighbours 1 Co at 2.40 Å, 2 Sn at 2.78 Å, 6 Tb at 3.31–3.65 Å
Sn ×4 at 0.0000 0.7490 0.7500; neighbours 4 Co at 2.54–2.55 Å, 4 Sn at 3.07 Å, 4 Tb at 3.28–3.33 Å
Volume 86.3 Å³ per formula unit, formation energy -47 kcal/mol

### Tb6Co2Sn
Space group Immm (No. 71), 36 atoms in the conventional cell
Cell: a = 9.307 Å, b = 9.580 Å, c = 10.035 Å
Tb ×8 at 0.5000 0.7055 0.7373; neighbours 2 Co at 2.72–3.19 Å, 2 Sn at 3.09–3.29 Å, 12 Tb at 3.38–4.76 Å
Tb ×8 at 0.7851 0.6856 0.5000; neighbours 3 Co at 2.91–3.05 Å, 2 Sn at 3.19–3.62 Å, 10 Tb at 3.47–4.00 Å
Tb ×8 at 0.3106 0.0000 0.3238; neighbours 3 Co at 2.75–2.91 Å, 10 Tb at 3.38–3.71 Å, 1 Sn at 3.39 Å
Co ×4 at 0.5000 0.8437 0.5000; neighbours 8 Tb at 2.72–3.05 Å, 1 Co at 3.00 Å, 1 Sn at 3.29 Å
Co ×4 at 0.0000 0.5000 0.6140; neighbours 1 Co at 2.29 Å, 8 Tb at 2.75–3.19 Å
Sn ×2 at 0.0000 0.0000 0.5000; neighbours 12 Tb at 3.29–3.62 Å
Sn ×2 at 0.5000 0.5000 0.5000; neighbours 8 Tb at 3.09–3.19 Å, 2 Co at 3.29 Å
Volume 223.7 Å³ per formula unit, formation energy -72 kcal/mol

### Co2Sn3Te3
Space group R-3 (No. 148), 96 atoms in the conventional cell
Cell: a = 12.843 Å, c = 15.704 Å
Co ×18 at 0.8348 0.6656 0.9206; neighbours 3 Sn at 2.51–2.53 Å, 3 Te at 2.53–2.55 Å
Co ×6 at 0.6667 0.3333 0.5852; neighbours 3 Te at 2.52 Å, 3 Sn at 2.52 Å
Sn ×18 at 0.4936 0.8302 0.8274; neighbours 2 Co at 2.51 Å, 3 Te at 2.89–3.36 Å, 2 Sn at 3.43–3.45 Å
Sn ×18 at 0.9352 0.3851 0.8857; neighbours 2 Co at 2.51–2.53 Å, 3 Te at 2.90–3.38 Å, 2 Sn at 3.43–3.45 Å
Te ×18 at 0.8418 0.4960 0.9999; neighbours 2 Co at 2.52–2.55 Å, 3 Sn at 2.90–3.36 Å
Te ×18 at 0.6119 0.7287 0.7291; neighbours 2 Co at 2.53 Å, 3 Sn at 2.89–3.38 Å
Volume 186.9 Å³ per formula unit, formation energy -60 kcal/mol